## Relaxed crystal structures (calculated, ±0.7 kcal/mol per atom)

### AlTiPS2O12
Space group Cc (No. 9), 204 atoms in the conventional cell
Cell: a = 14.336 Å, b = 8.260 Å, c = 21.445 Å, β = 90.12 °
Ti ×4 at 0.0007 0.0025 0.6441; neighbours 6 O at 1.85–1.98 Å
Ti ×4 at 0.1659 0.5057 0.9722; neighbours 6 O at 1.85–1.99 Å
Ti ×4 at 0.3269 0.9812 0.3079; neighbours 6 O at 1.80–2.05 Å
Al ×4 at 0.4988 0.4976 0.3578; neighbours 6 O at 1.81–1.96 Å
Al ×4 at 0.1703 0.4979 0.6853; neighbours 6 O at 1.80–1.94 Å
Al ×4 at 0.3290 0.9984 0.0233; neighbours 6 O at 1.79–1.94 Å
P ×4 at 0.3563 0.6219 0.2518; neighbours 4 O at 1.50–1.56 Å
P ×4 at 0.1731 0.2153 0.5850; neighbours 4 O at 1.49–1.55 Å
P ×4 at 0.1845 0.1372 0.9178; neighbours 4 O at 1.49–1.56 Å
S ×4 at 0.0050 0.7107 0.2515; neighbours 4 O at 1.45–1.48 Å
S ×4 at 0.1386 0.1496 0.2500; neighbours 4 O at 1.45–1.48 Å
S ×4 at 0.0218 0.6339 0.5828; neighbours 4 O at 1.44–1.48 Å
S ×4 at 0.3072 0.6519 0.5824; neighbours 4 O at 1.45–1.48 Å
S ×4 at 0.3388 0.7167 0.9184; neighbours 4 O at 1.45–1.48 Å
S ×4 at 0.4731 0.1541 0.9182; neighbours 4 O at 1.45–1.48 Å
O ×4 at 0.0215 0.8117 0.3061; neighbours 1 S at 1.46 Å, 1 Al at 1.92 Å
O ×4 at 0.3998 0.5604 0.3110; neighbours 1 P at 1.50 Å, 1 Al at 1.81 Å
O ×4 at 0.0845 0.1244 0.3064; neighbours 1 S at 1.45 Å, 1 Al at 1.96 Å
O ×4 at 0.4733 0.6909 0.6980; neighbours 1 S at 1.48 Å, 1 Ti at 1.98 Å
O ×4 at 0.1088 0.9612 0.6997; neighbours 1 S at 1.48 Å, 1 Ti at 1.98 Å
O ×4 at 0.4275 0.3805 0.6982; neighbours 1 P at 1.54 Å, 1 Ti at 1.86 Å
O ×4 at 0.1991 0.3248 0.6381; neighbours 1 P at 1.50 Å, 1 Al at 1.80 Å
O ×4 at 0.0620 0.5382 0.6330; neighbours 1 S at 1.45 Å, 1 Al at 1.94 Å
O ×4 at 0.2399 0.6457 0.6331; neighbours 1 S at 1.46 Å, 1 Al at 1.93 Å
O ×4 at 0.1601 0.6821 0.0249; neighbours 1 P at 1.55 Å, 1 Ti at 1.85 Å
O ×4 at 0.2663 0.4083 0.0242; neighbours 1 S at 1.46 Å, 1 Ti at 1.99 Å
O ×4 at 0.0716 0.3914 0.0238; neighbours 1 S at 1.47 Å, 1 Ti at 1.99 Å
O ×4 at 0.3413 0.8043 0.9771; neighbours 1 S at 1.45 Å, 1 Al at 1.89 Å
O ×4 at 0.2411 0.0802 0.9721; neighbours 1 P at 1.49 Å, 1 Al at 1.80 Å
O ×4 at 0.4271 0.0974 0.9741; neighbours 1 S at 1.45 Å, 1 Al at 1.94 Å
O ×4 at 0.3203 0.1784 0.3655; neighbours 1 S at 1.45 Å, 1 Ti at 2.05 Å
O ×4 at 0.4321 0.9158 0.3616; neighbours 1 S at 1.46 Å, 1 Ti at 1.97 Å
O ×4 at 0.2424 0.8833 0.3568; neighbours 1 P at 1.56 Å, 1 Ti at 1.80 Å
O ×4 at 0.4268 0.3675 0.4114; neighbours 1 S at 1.45 Å, 1 Al at 1.88 Å
O ×4 at 0.4705 0.6708 0.4151; neighbours 1 S at 1.45 Å, 1 Al at 1.93 Å
O ×4 at 0.0954 0.9538 0.4093; neighbours 1 P at 1.49 Å, 1 Al at 1.81 Å
O ×4 at 0.0770 0.1337 0.5966; neighbours 1 P at 1.55 Å, 1 Ti at 1.85 Å
O ×4 at 0.0313 0.8091 0.5963; neighbours 1 S at 1.48 Å, 1 Ti at 1.95 Å
O ×4 at 0.3885 0.5472 0.5953; neighbours 1 S at 1.48 Å, 1 Ti at 1.95 Å
O ×4 at 0.0915 0.3728 0.7376; neighbours 1 S at 1.45 Å, 1 Al at 1.90 Å
O ×4 at 0.1291 0.6828 0.7311; neighbours 1 S at 1.45 Å, 1 Al at 1.91 Å
O ×4 at 0.2692 0.4704 0.7368; neighbours 1 P at 1.50 Å, 1 Al at 1.81 Å
O ×4 at 0.2620 0.5966 0.9201; neighbours 1 S at 1.48 Å, 1 Ti at 1.93 Å
O ×4 at 0.1672 0.3202 0.9231; neighbours 1 P at 1.54 Å, 1 Ti at 1.86 Å
O ×4 at 0.0710 0.5980 0.9186; neighbours 1 S at 1.48 Å, 1 Ti at 1.94 Å
O ×4 at 0.2448 0.9131 0.0754; neighbours 1 P at 1.49 Å, 1 Al at 1.79 Å
O ×4 at 0.3396 0.1832 0.0750; neighbours 1 S at 1.45 Å, 1 Al at 1.89 Å
O ×4 at 0.4243 0.9074 0.0760; neighbours 1 S at 1.44 Å, 1 Al at 1.92 Å
O ×4 at 0.4298 0.0947 0.2622; neighbours 1 S at 1.46 Å, 1 Ti at 2.00 Å
O ×4 at 0.3348 0.8068 0.2578; neighbours 1 P at 1.56 Å, 1 Ti at 1.80 Å
O ×4 at 0.2380 0.1115 0.2600; neighbours 1 S at 1.48 Å, 1 Ti at 1.96 Å
Volume 211.6 Å³ per formula unit, formation energy -917 kcal/mol

### AlZrPS2O12
Space group Cc (No. 9), 204 atoms in the conventional cell
Cell: a = 14.742 Å, b = 8.522 Å, c = 21.805 Å, β = 90.13 °
Zr ×4 at 0.4989 0.5020 0.3621; neighbours 6 O at 1.99–2.10 Å
Zr ×4 at 0.3331 0.0002 0.0293; neighbours 6 O at 1.98–2.09 Å
Zr ×4 at 0.6703 0.9871 0.6962; neighbours 6 O at 1.95–2.14 Å
Al ×4 at 0.0017 0.9997 0.6452; neighbours 6 O at 1.80–1.98 Å
Al ×4 at 0.3293 0.9923 0.3117; neighbours 6 O at 1.79–2.00 Å
Al ×4 at 0.6748 0.9939 0.9789; neighbours 6 O at 1.79–1.99 Å
P ×4 at 0.1475 0.1095 0.7470; neighbours 4 O at 1.50–1.55 Å
P ×4 at 0.3178 0.7204 0.4136; neighbours 4 O at 1.50–1.54 Å
P ×4 at 0.8181 0.1179 0.0820; neighbours 4 O at 1.50–1.54 Å
S ×4 at 0.4857 0.2127 0.7489; neighbours 4 O at 1.45–1.47 Å
S ×4 at 0.3664 0.6644 0.7505; neighbours 4 O at 1.45–1.48 Å
S ×4 at 0.4817 0.1162 0.4161; neighbours 4 O at 1.44–1.48 Å
S ×4 at 0.1992 0.1671 0.4170; neighbours 4 O at 1.45–1.48 Å
S ×4 at 0.6508 0.7187 0.0825; neighbours 4 O at 1.45–1.48 Å
S ×4 at 0.5349 0.1636 0.0818; neighbours 4 O at 1.44–1.48 Å
O ×4 at 0.4745 0.3188 0.6971; neighbours 1 S at 1.46 Å, 1 Al at 1.95 Å
O ×4 at 0.1020 0.0479 0.6896; neighbours 1 P at 1.51 Å, 1 Al at 1.81 Å
O ×4 at 0.4234 0.6337 0.6975; neighbours 1 S at 1.45 Å, 1 Al at 1.98 Å
O ×4 at 0.5034 0.7020 0.3060; neighbours 1 S at 1.46 Å, 1 Zr at 2.10 Å
O ×4 at 0.8943 0.9300 0.3036; neighbours 1 S at 1.47 Å, 1 Zr at 2.09 Å
O ×4 at 0.5840 0.4089 0.3018; neighbours 1 P at 1.53 Å, 1 Zr at 1.99 Å
O ×4 at 0.3080 0.8193 0.3564; neighbours 1 P at 1.51 Å, 1 Al at 1.79 Å
O ×4 at 0.4374 0.0429 0.3639; neighbours 1 S at 1.45 Å, 1 Al at 2.00 Å
O ×4 at 0.2586 0.1311 0.3658; neighbours 1 S at 1.45 Å, 1 Al at 1.97 Å
O ×4 at 0.3372 0.1743 0.9691; neighbours 1 P at 1.53 Å, 1 Zr at 1.98 Å
O ×4 at 0.2313 0.9035 0.9742; neighbours 1 S at 1.46 Å, 1 Zr at 2.09 Å
O ×4 at 0.4235 0.8851 0.9707; neighbours 1 S at 1.47 Å, 1 Zr at 2.09 Å
O ×4 at 0.6412 0.8153 0.0277; neighbours 1 S at 1.46 Å, 1 Al at 1.92 Å
O ×4 at 0.7708 0.0490 0.0266; neighbours 1 P at 1.51 Å, 1 Al at 1.82 Å
O ×4 at 0.5921 0.1250 0.0298; neighbours 1 S at 1.45 Å, 1 Al at 1.99 Å
O ×4 at 0.6699 0.1871 0.6366; neighbours 1 S at 1.45 Å, 1 Zr at 2.14 Å
O ×4 at 0.5657 0.9135 0.6382; neighbours 1 S at 1.47 Å, 1 Zr at 2.09 Å
O ×4 at 0.7560 0.8955 0.6385; neighbours 1 P at 1.54 Å, 1 Zr at 1.95 Å
O ×4 at 0.5677 0.3697 0.5901; neighbours 1 S at 1.45 Å, 1 Al at 1.90 Å
O ×4 at 0.5321 0.6682 0.5896; neighbours 1 S at 1.44 Å, 1 Al at 1.93 Å
O ×4 at 0.9054 0.9652 0.5959; neighbours 1 P at 1.50 Å, 1 Al at 1.80 Å
O ×4 at 0.4006 0.6103 0.4084; neighbours 1 P at 1.54 Å, 1 Zr at 1.99 Å
O ×4 at 0.4982 0.2848 0.4040; neighbours 1 S at 1.48 Å, 1 Zr at 2.06 Å
O ×4 at 0.1077 0.1009 0.4075; neighbours 1 S at 1.48 Å, 1 Zr at 2.06 Å
O ×4 at 0.4042 0.8812 0.2549; neighbours 1 S at 1.45 Å, 1 Al at 1.91 Å
O ×4 at 0.3701 0.1704 0.2653; neighbours 1 S at 1.45 Å, 1 Al at 1.92 Å
O ×4 at 0.2356 0.9741 0.2588; neighbours 1 P at 1.50 Å, 1 Al at 1.80 Å
O ×4 at 0.2283 0.1094 0.0760; neighbours 1 S at 1.48 Å, 1 Zr at 2.07 Å
O ×4 at 0.3336 0.7955 0.0741; neighbours 1 P at 1.54 Å, 1 Zr at 2.00 Å
O ×4 at 0.4419 0.1031 0.0725; neighbours 1 S at 1.48 Å, 1 Zr at 2.05 Å
O ×4 at 0.7329 0.8724 0.9247; neighbours 1 P at 1.50 Å, 1 Al at 1.79 Å
O ×4 at 0.6926 0.1645 0.9235; neighbours 1 S at 1.45 Å, 1 Al at 1.91 Å
O ×4 at 0.5664 0.9627 0.9288; neighbours 1 S at 1.44 Å, 1 Al at 1.95 Å
O ×4 at 0.5647 0.1094 0.7400; neighbours 1 S at 1.47 Å, 1 Zr at 2.10 Å
O ×4 at 0.6633 0.7891 0.7419; neighbours 1 P at 1.55 Å, 1 Zr at 1.96 Å
O ×4 at 0.7714 0.1178 0.7387; neighbours 1 S at 1.48 Å, 1 Zr at 2.08 Å
Volume 228.3 Å³ per formula unit, formation energy -958 kcal/mol

### AlTa3P6O24
Space group P3 (No. 143), 102 atoms in the conventional cell
Cell: a = 8.561 Å, c = 21.919 Å
Ta ×1 at 0.6667 0.3333 0.8541; neighbours 6 O at 1.94–1.96 Å
Ta ×1 at 0.6667 0.3333 0.6373; neighbours 6 O at 1.91–2.00 Å
Ta ×1 at 0.6667 0.3333 0.1485; neighbours 6 O at 1.90–2.01 Å
Ta ×1 at 0.3333 0.6667 0.9783; neighbours 6 O at 1.93–1.97 Å
Ta ×1 at 0.3333 0.6667 0.4701; neighbours 6 O at 1.91–1.99 Å
Ta ×1 at 0.0000 0.0000 0.0294; neighbours 6 O at 1.90–2.01 Å
Ta ×1 at 0.0000 0.0000 0.5220; neighbours 6 O at 1.94–1.96 Å
Ta ×1 at 0.0000 0.0000 0.3053; neighbours 6 O at 1.91–1.99 Å
Ta ×1 at 0.0000 0.0000 0.8037; neighbours 6 O at 1.91–2.00 Å
Al ×1 at 0.6667 0.3333 0.3554; neighbours 6 O at 1.88 Å
Al ×1 at 0.3333 0.6667 0.6877; neighbours 6 O at 1.87 Å
Al ×1 at 0.3333 0.6667 0.1956; neighbours 6 O at 1.83–1.93 Å
P ×3 at 0.9604 0.3512 0.2543; neighbours 4 O at 1.48–1.57 Å
P ×3 at 0.9626 0.6143 0.7462; neighbours 4 O at 1.47–1.56 Å
P ×3 at 0.6114 0.6735 0.5845; neighbours 4 O at 1.49–1.56 Å
P ×3 at 0.6090 0.9443 0.0888; neighbours 4 O at 1.47–1.56 Å
P ×3 at 0.2815 0.0014 0.9164; neighbours 4 O at 1.52 Å
P ×3 at 0.2970 0.2807 0.4141; neighbours 4 O at 1.47–1.55 Å
O ×3 at 0.8658 0.3718 0.3080; neighbours 1 P at 1.49 Å, 1 Al at 1.88 Å
O ×3 at 0.8673 0.5011 0.8038; neighbours 1 P at 1.55 Å, 1 Ta at 1.94 Å
O ×3 at 0.4678 0.3012 0.6928; neighbours 1 P at 1.52 Å, 1 Ta at 2.00 Å
O ×3 at 0.4697 0.1614 0.1960; neighbours 1 P at 1.57 Å, 1 Ta at 1.90 Å
O ×3 at 0.5303 0.7046 0.6398; neighbours 1 P at 1.49 Å, 1 Al at 1.87 Å
O ×3 at 0.5276 0.8258 0.1420; neighbours 1 P at 1.47 Å, 1 Al at 1.93 Å
O ×3 at 0.1357 0.6356 0.0290; neighbours 1 P at 1.55 Å, 1 Ta at 1.93 Å
O ×3 at 0.1392 0.4971 0.5263; neighbours 1 P at 1.52 Å, 1 Ta at 1.99 Å
O ×3 at 0.1991 0.0362 0.9723; neighbours 1 P at 1.52 Å, 1 Ta at 2.01 Å
O ×3 at 0.2003 0.1693 0.4718; neighbours 1 P at 1.55 Å, 1 Ta at 1.94 Å
O ×3 at 0.8031 0.9720 0.3605; neighbours 1 P at 1.52 Å, 1 Ta at 1.99 Å
O ×3 at 0.8038 0.8331 0.8600; neighbours 1 P at 1.52 Å, 1 Ta at 2.00 Å
O ×3 at 0.7058 0.1805 0.4071; neighbours 1 P at 1.47 Å, 1 Al at 1.88 Å
O ×3 at 0.6974 0.5320 0.9067; neighbours 1 P at 1.53 Å, 1 Ta at 1.96 Å
O ×3 at 0.6319 0.5038 0.5919; neighbours 1 P at 1.56 Å, 1 Ta at 1.91 Å
O ×3 at 0.6382 0.1337 0.0934; neighbours 1 P at 1.52 Å, 1 Ta at 2.01 Å
O ×3 at 0.3706 0.5114 0.7387; neighbours 1 P at 1.47 Å, 1 Al at 1.88 Å
O ×3 at 0.3691 0.8593 0.2422; neighbours 1 P at 1.48 Å, 1 Al at 1.83 Å
O ×3 at 0.3006 0.8354 0.9260; neighbours 1 P at 1.52 Å, 1 Ta at 1.97 Å
O ×3 at 0.3139 0.4682 0.4242; neighbours 1 P at 1.55 Å, 1 Ta at 1.91 Å
O ×3 at 0.0365 0.8331 0.0752; neighbours 1 P at 1.56 Å, 1 Ta at 1.90 Å
O ×3 at 0.0303 0.1980 0.5749; neighbours 1 P at 1.53 Å, 1 Ta at 1.96 Å
O ×3 at 0.9758 0.1775 0.2598; neighbours 1 P at 1.56 Å, 1 Ta at 1.91 Å
O ×3 at 0.9785 0.8011 0.7576; neighbours 1 P at 1.56 Å, 1 Ta at 1.91 Å
Volume 463.8 Å³ per formula unit, formation energy -2197 kcal/mol

### PbAl22O34
Space group P2_1/m (No. 11), 114 atoms in the conventional cell
Cell: a = 9.652 Å, b = 11.156 Å, c = 11.731 Å, β = 105.54 °
Al ×2 at 0.5000 0.0000 0.5000; neighbours 6 O at 1.88 Å
Al ×4 at 0.1547 0.1244 0.7152; neighbours 6 O at 1.79–2.06 Å
Al ×4 at 0.4021 0.0001 0.7156; neighbours 6 O at 1.79–2.06 Å
Al ×4 at 0.1501 0.0006 0.4507; neighbours 4 O at 1.79 Å
Al ×4 at 0.0513 0.0012 0.1491; neighbours 4 O at 1.69–1.81 Å
Al ×4 at 0.6509 0.3762 0.7052; neighbours 6 O at 1.80–1.97 Å
Al ×2 at 0.9020 0.2500 0.7095; neighbours 6 O at 1.79–1.98 Å
Al ×2 at 0.6490 0.2500 0.4469; neighbours 4 O at 1.79–1.83 Å
Al ×2 at 0.0003 0.2500 0.5012; neighbours 6 O at 1.88 Å
Al ×4 at 0.8476 0.1236 0.2895; neighbours 6 O at 1.81–2.02 Å
Al ×2 at 0.5558 0.2500 0.1476; neighbours 4 O at 1.73–1.77 Å
Al ×2 at 0.4484 0.2500 0.8521; neighbours 4 O at 1.73–1.81 Å
Al ×2 at 0.3483 0.2500 0.5485; neighbours 4 O at 1.79 Å
Al ×2 at 0.0999 0.2500 0.2883; neighbours 6 O at 1.81–2.03 Å
Al ×4 at 0.3472 0.3734 0.2832; neighbours 6 O at 1.79–2.09 Å
Pb ×2 at 0.7944 0.2500 0.9691; neighbours 5 O at 2.42–2.82 Å
O ×4 at 0.4073 0.9978 0.2183; neighbours 3 Al at 1.79 Å
O ×4 at 0.0458 0.1330 0.4021; neighbours 4 Al at 1.79–2.03 Å
O ×4 at 0.3105 0.9978 0.4016; neighbours 4 Al at 1.79–2.09 Å
O ×2 at 0.9078 0.2500 0.2170; neighbours 3 Al at 1.82 Å, 1 Pb at 2.82 Å
O ×4 at 0.1566 0.1249 0.2137; neighbours 3 Al at 1.76–1.81 Å
O ×2 at 0.0000 0.0000 0.0000; neighbours 2 Al at 1.69 Å
O ×4 at 0.8413 0.1294 0.7939; neighbours 3 Al at 1.81–1.86 Å, 1 Pb at 2.60 Å
O ×4 at 0.0932 0.9995 0.7860; neighbours 3 Al at 1.76–1.81 Å
O ×2 at 0.7026 0.2500 0.6085; neighbours 4 Al at 1.83–1.97 Å
O ×4 at 0.9517 0.1327 0.5998; neighbours 4 Al at 1.79–2.06 Å
O ×4 at 0.5447 0.3827 0.3997; neighbours 4 Al at 1.79–2.04 Å
O ×2 at 0.8118 0.2500 0.4012; neighbours 4 Al at 1.79–2.02 Å
O ×4 at 0.7969 0.9987 0.3898; neighbours 4 Al at 1.80–1.99 Å
O ×2 at 0.4056 0.2500 0.2067; neighbours 3 Al at 1.77–1.81 Å
O ×4 at 0.6582 0.1245 0.2128; neighbours 3 Al at 1.77–1.81 Å
O ×2 at 0.5481 0.2500 0.9982; neighbours 2 Al at 1.73 Å, 1 Pb at 2.49 Å
O ×4 at 0.3449 0.3746 0.7901; neighbours 3 Al at 1.75–1.81 Å
O ×2 at 0.6009 0.2500 0.7891; neighbours 3 Al at 1.81–1.85 Å, 1 Pb at 2.42 Å
O ×2 at 0.1890 0.2500 0.5995; neighbours 4 Al at 1.79–2.04 Å
O ×4 at 0.4546 0.3812 0.5987; neighbours 4 Al at 1.79–2.06 Å
O ×2 at 0.2986 0.2500 0.3887; neighbours 4 Al at 1.81–1.99 Å
O ×2 at 0.9095 0.7500 0.2182; neighbours 3 Al at 1.79 Å
Volume 608.5 Å³ per formula unit, formation energy -4426 kcal/mol

### PbAl2O4
Space group Ama2 (No. 40), 28 atoms in the conventional cell
Cell: a = 8.412 Å, b = 9.213 Å, c = 5.057 Å
Al ×8 at 0.0539 0.6718 0.9681; neighbours 4 O at 1.74–1.77 Å
Pb ×4 at 0.2500 0.5307 0.5000; neighbours 5 O at 2.26–2.79 Å
O ×4 at 0.2500 0.6857 0.8452; neighbours 2 Al at 1.77 Å, 1 Pb at 2.26 Å
O ×4 at 0.0000 0.5000 0.8570; neighbours 2 Al at 1.74 Å, 2 Pb at 2.79 Å
O ×8 at 0.0570 0.6907 0.3132; neighbours 2 Al at 1.75 Å, 1 Pb at 2.39 Å
Volume 98.0 Å³ per formula unit, formation energy -449 kcal/mol

### Pb3AlSO11
Space group Cc (No. 9), 64 atoms in the conventional cell
Cell: a = 13.446 Å, b = 7.081 Å, c = 10.082 Å, β = 122.91 °
Al ×4 at 0.1793 0.2460 0.2958; neighbours 6 O at 1.86–1.96 Å
Pb ×4 at 0.1472 0.5609 0.0343; neighbours 7 O at 2.06–2.90 Å
Pb ×4 at 0.4482 0.7415 0.9635; neighbours 8 O at 2.10–2.62 Å
Pb ×4 at 0.2023 0.0534 0.0378; neighbours 7 O at 2.15–2.49 Å
S ×4 at 0.3585 0.7556 0.3705; neighbours 4 O at 1.45–1.52 Å
O ×4 at 0.0853 0.4405 0.1623; neighbours 1 Al at 1.86 Å, 2 Pb at 2.06–2.32 Å
O ×4 at 0.0861 0.0708 0.1353; neighbours 1 Al at 1.88 Å, 2 Pb at 2.10–2.26 Å
O ×4 at 0.2889 0.2475 0.2326; neighbours 1 Al at 1.90 Å, 3 Pb at 2.14–2.90 Å
O ×4 at 0.3096 0.1205 0.4830; neighbours 1 Al at 1.96 Å, 2 Pb at 2.18–2.21 Å
O ×4 at 0.2744 0.4158 0.4699; neighbours 1 Al at 1.93 Å, 2 Pb at 2.14–2.62 Å
O ×4 at 0.0995 0.1865 0.3948; neighbours 1 Al at 1.87 Å, 2 Pb at 2.15–2.17 Å
O ×4 at 0.5834 0.7853 0.9042; neighbours 3 Pb at 2.17–2.25 Å
O ×4 at 0.2390 0.7954 0.2198; neighbours 1 S at 1.52 Å, 2 Pb at 2.30–2.44 Å
O ×4 at 0.3959 0.5724 0.3488; neighbours 1 S at 1.45 Å, 1 Pb at 2.43 Å
O ×4 at 0.4352 0.9096 0.3749; neighbours 1 S at 1.49 Å, 2 Pb at 2.40–2.60 Å
O ×4 at 0.3448 0.7624 0.5036; neighbours 1 S at 1.45 Å, 1 Pb at 2.49 Å
Volume 201.5 Å³ per formula unit, formation energy -430 kcal/mol

### PbAl2Si2O8
Space group C2/c (No. 15), 104 atoms in the conventional cell
Cell: a = 13.213 Å, b = 13.065 Å, c = 8.339 Å, β = 100.40 °
Al ×8 at 0.3672 0.5713 0.6141; neighbours 4 O at 1.72–1.77 Å
Al ×8 at 0.9235 0.6306 0.4790; neighbours 4 O at 1.73–1.75 Å
Si ×8 at 0.8598 0.5760 0.1002; neighbours 4 O at 1.60–1.64 Å
Si ×8 at 0.9266 0.1367 0.9917; neighbours 4 O at 1.60–1.64 Å
Pb ×8 at 0.8274 0.7570 0.8096; neighbours 7 O at 2.45–3.07 Å
O ×8 at 0.7501 0.6165 0.9956; neighbours 1 Si at 1.64 Å, 1 Al at 1.75 Å, 2 Pb at 2.65–2.72 Å
O ×8 at 0.8999 0.7508 0.5587; neighbours 1 Si at 1.63 Å, 1 Al at 1.75 Å, 1 Pb at 2.45 Å
O ×8 at 0.3721 0.6219 0.8056; neighbours 1 Si at 1.60 Å, 1 Al at 1.72 Å
O ×8 at 0.8618 0.6234 0.2784; neighbours 1 Si at 1.61 Å, 1 Al at 1.73 Å, 1 Pb at 2.93 Å
O ×8 at 0.3853 0.4408 0.6149; neighbours 1 Si at 1.61 Å, 1 Al at 1.72 Å, 1 Pb at 3.07 Å
O ×8 at 0.8742 0.4545 0.1036; neighbours 1 Si at 1.60 Å, 1 Al at 1.73 Å
O ×8 at 0.9486 0.1316 0.4955; neighbours 1 Si at 1.64 Å, 1 Al at 1.77 Å, 1 Pb at 2.49 Å
O ×8 at 0.9424 0.6297 0.0032; neighbours 1 Si at 1.63 Å, 1 Al at 1.75 Å, 1 Pb at 2.61 Å
Volume 177.0 Å³ per formula unit, formation energy -900 kcal/mol

### Pb2SmAl3O8
Space group Pn-3m (No. 224), 56 atoms in the conventional cell, origin choice 2
Cell: a = 9.462 Å
Sm ×4 at 0.5000 0.5000 0.0000; neighbours 8 O at 2.31–2.55 Å
Al ×12 at 0.7500 0.2500 0.5000; neighbours 4 O at 1.73 Å
Pb ×8 at 0.6169 0.6169 0.6169; neighbours 3 O at 2.32 Å
O ×24 at 0.9079 0.9079 0.2358; neighbours 2 Al at 1.73 Å, 1 Sm at 2.55 Å
O ×8 at 0.6407 0.8593 0.6407; neighbours 1 Sm at 2.31 Å, 3 Pb at 2.32 Å
Volume 211.8 Å³ per formula unit, formation energy -925 kcal/mol